Relaxed crystal structures (calculated, ±0.7 kcal/mol per atom)

### LiCrPO4
Space group Cmcm (No. 63), 28 atoms in the conventional cell
Cell: a = 5.474 Å, b = 8.065 Å, c = 6.370 Å
Li ×4 at 0.5000 0.5000 0.0000; neighbours 6 O at 2.00–2.19 Å
Cr ×4 at 0.5000 0.7886 0.7500; neighbours 6 O at 1.98–2.53 Å
P ×4 at 0.5000 0.1448 0.7500; neighbours 4 O at 1.53 Å
O ×8 at 0.2297 0.4657 0.2500; neighbours 1 P at 1.54 Å, 2 Li at 2.19 Å, 2 Cr at 2.35–2.53 Å
O ×8 at 0.5000 0.7436 0.0560; neighbours 1 P at 1.53 Å, 1 Cr at 1.98 Å, 1 Li at 2.00 Å
Volume 70.3 Å³ per formula unit, formation energy -383 kcal/mol

### LiCrP2O7
Space group P-1 (No. 2), 44 atoms in the conventional cell
Cell: a = 6.188 Å, b = 6.215 Å, c = 11.973 Å, α = 96.88 °, β = 93.30 °, γ = 99.85 °
Li ×2 at 0.6127 0.2202 0.3462; neighbours 4 O at 1.91–2.06 Å
Li ×2 at 0.9535 0.8537 0.1684; neighbours 4 O at 2.02–2.19 Å
Cr ×2 at 0.9858 0.3838 0.6140; neighbours 6 O at 1.92–2.14 Å
Cr ×2 at 0.3405 0.2142 0.1357; neighbours 6 O at 1.95–1.99 Å
P ×2 at 0.8615 0.3364 0.1428; neighbours 4 O at 1.51–1.58 Å
P ×2 at 0.6200 0.2923 0.9274; neighbours 4 O at 1.50–1.62 Å
P ×2 at 0.4422 0.2589 0.6073; neighbours 4 O at 1.47–1.64 Å
P ×2 at 0.8406 0.8543 0.6131; neighbours 4 O at 1.49–1.58 Å
O ×2 at 0.0144 0.1742 0.1144; neighbours 1 P at 1.52 Å, 1 Cr at 1.99 Å, 1 Li at 2.15 Å
O ×2 at 0.7340 0.1106 0.8765; neighbours 1 P at 1.52 Å, 1 Cr at 1.98 Å, 1 Li at 2.02 Å
O ×2 at 0.0068 0.3056 0.4362; neighbours 1 P at 1.57 Å, 2 Cr at 2.08–2.14 Å
O ×2 at 0.9753 0.5403 0.2212; neighbours 1 P at 1.52 Å, 1 Cr at 1.96 Å, 1 Li at 2.14 Å
O ×2 at 0.4169 0.0927 0.6856; neighbours 1 P at 1.47 Å, 1 Li at 1.91 Å
O ×2 at 0.6523 0.2220 0.1850; neighbours 1 P at 1.51 Å, 1 Li at 1.96 Å, 1 Cr at 1.98 Å
O ×2 at 0.7909 0.4250 0.0305; neighbours 2 P at 1.58–1.62 Å
O ×2 at 0.6734 0.3499 0.5814; neighbours 1 P at 1.51 Å, 1 Cr at 1.92 Å
O ×2 at 0.6005 0.4659 0.8524; neighbours 1 P at 1.50 Å, 1 Cr at 1.95 Å
O ×2 at 0.4064 0.2027 0.9761; neighbours 1 P at 1.52 Å, 1 Cr at 1.97 Å
O ×2 at 0.3324 0.1246 0.4855; neighbours 2 P at 1.58–1.64 Å
O ×2 at 0.6960 0.5577 0.3778; neighbours 1 P at 1.54 Å, 1 Cr at 1.93 Å, 1 Li at 2.06 Å
O ×2 at 0.0299 0.9185 0.3519; neighbours 1 P at 1.50 Å, 1 Cr at 1.96 Å, 1 Li at 2.19 Å
O ×2 at 0.2913 0.2387 0.2981; neighbours 1 P at 1.49 Å, 1 Cr at 1.98 Å, 1 Li at 2.06 Å
Volume 112.2 Å³ per formula unit, formation energy -638 kcal/mol

### LiCrP4O12
Space group P2_1 (No. 4), 36 atoms in the conventional cell
Cell: a = 5.085 Å, b = 13.110 Å, c = 7.118 Å, β = 98.82 °
Li ×2 at 0.1333 0.5457 0.6220; neighbours 3 O at 1.82–2.13 Å
Cr ×2 at 0.0140 0.2207 0.0832; neighbours 6 O at 1.93–1.99 Å
P ×2 at 0.6467 0.1859 0.6783; neighbours 4 O at 1.46–1.61 Å
P ×2 at 0.5184 0.5860 0.9948; neighbours 4 O at 1.49–1.57 Å
P ×2 at 0.4791 0.8663 0.8851; neighbours 4 O at 1.49–1.57 Å
P ×2 at 0.2846 0.3313 0.4598; neighbours 4 O at 1.46–1.62 Å
O ×2 at 0.2223 0.0922 0.0772; neighbours 1 P at 1.49 Å, 1 Cr at 1.99 Å
O ×2 at 0.4822 0.3827 0.3279; neighbours 2 P at 1.57–1.62 Å
O ×2 at 0.4938 0.2906 0.6321; neighbours 2 P at 1.59 Å
O ×2 at 0.4469 0.1271 0.7963; neighbours 2 P at 1.57–1.61 Å
O ×2 at 0.4379 0.4711 0.0152; neighbours 2 P at 1.57 Å
O ×2 at 0.3327 0.6274 0.4931; neighbours 1 P at 1.46 Å, 1 Li at 1.82 Å
O ×2 at 0.2806 0.6305 0.8705; neighbours 1 P at 1.50 Å, 1 Cr at 1.97 Å, 1 Li at 2.13 Å
O ×2 at 0.3216 0.2921 0.0211; neighbours 1 P at 1.49 Å, 1 Cr at 1.93 Å
O ×2 at 0.1953 0.8463 0.9000; neighbours 1 P at 1.49 Å, 1 Cr at 1.97 Å
O ×2 at 0.8936 0.2101 0.8124; neighbours 1 P at 1.49 Å, 1 Cr at 1.94 Å
O ×2 at 0.1510 0.2410 0.3554; neighbours 1 P at 1.50 Å, 1 Cr at 1.97 Å
O ×2 at 0.1278 0.4121 0.5315; neighbours 1 P at 1.46 Å, 1 Li at 1.87 Å
Volume 234.4 Å³ per formula unit, formation energy -1018 kcal/mol

### Li3CrP2O8
Space group P1 (No. 1), 56 atoms in the conventional cell
Cell: a = 8.549 Å, b = 8.567 Å, c = 8.776 Å, α = 85.10 °, β = 85.12 °, γ = 64.32 °
Li ×1 at 0.2178 0.3598 0.2787; neighbours 5 O at 1.97–2.39 Å
Li ×1 at 0.3335 0.2188 0.7993; neighbours 4 O at 1.92–2.03 Å
Li ×1 at 0.8739 0.9989 0.5982; neighbours 5 O at 1.87–2.32 Å
Li ×1 at 0.4608 0.6242 0.2119; neighbours 4 O at 1.92–2.24 Å
Li ×1 at 0.8968 0.0346 0.1854; neighbours 4 O at 1.87–2.07 Å
Li ×1 at 0.5464 0.3918 0.7806; neighbours 4 O at 1.97–2.15 Å
Li ×1 at 0.1225 0.8674 0.7515; neighbours 4 O at 1.90–2.08 Å
Li ×1 at 0.1219 0.0266 0.3720; neighbours 5 O at 1.95–2.44 Å
Li ×1 at 0.0152 0.1332 0.8754; neighbours 4 O at 1.86–2.14 Å
Li ×1 at 0.5579 0.9697 0.3934; neighbours 3 O at 1.87–2.11 Å
Li ×1 at 0.7879 0.6406 0.7162; neighbours 5 O at 1.96–2.48 Å
Li ×1 at 0.8330 0.7061 0.1347; neighbours 4 O at 1.84–2.06 Å
Cr ×1 at 0.5285 0.2204 0.1055; neighbours 6 O at 1.93–2.05 Å
Cr ×1 at 0.2210 0.5217 0.6102; neighbours 6 O at 1.94–2.02 Å
Cr ×1 at 0.7851 0.4744 0.3869; neighbours 6 O at 1.94–2.05 Å
Cr ×1 at 0.4734 0.7819 0.8874; neighbours 6 O at 1.96–2.04 Å
P ×1 at 0.2843 0.0231 0.0762; neighbours 4 O at 1.49–1.57 Å
P ×1 at 0.0287 0.2830 0.5730; neighbours 4 O at 1.51–1.56 Å
P ×1 at 0.5843 0.2348 0.4679; neighbours 4 O at 1.51–1.55 Å
P ×1 at 0.2324 0.5780 0.9745; neighbours 4 O at 1.48–1.56 Å
P ×1 at 0.7710 0.4179 0.0214; neighbours 4 O at 1.49–1.56 Å
P ×1 at 0.4224 0.7602 0.5284; neighbours 4 O at 1.51–1.54 Å
P ×1 at 0.9796 0.7186 0.4282; neighbours 4 O at 1.51–1.57 Å
P ×1 at 0.7207 0.9789 0.9149; neighbours 4 O at 1.50–1.57 Å
O ×1 at 0.1127 0.0405 0.1466; neighbours 1 P at 1.49 Å, 2 Li at 1.87–1.98 Å
O ×1 at 0.0380 0.1096 0.6366; neighbours 1 P at 1.51 Å, 4 Li at 2.07–2.44 Å
O ×1 at 0.3279 0.1650 0.1281; neighbours 1 P at 1.53 Å, 1 Cr at 1.96 Å, 1 Li at 2.05 Å
O ×1 at 0.1723 0.3167 0.6346; neighbours 1 P at 1.53 Å, 1 Li at 1.96 Å, 1 Cr at 1.96 Å
O ×1 at 0.6466 0.0558 0.5464; neighbours 1 P at 1.51 Å, 2 Li at 1.87–1.94 Å
O ×1 at 0.0544 0.6312 0.0462; neighbours 1 P at 1.48 Å, 1 Li at 1.84 Å
O ×1 at 0.7172 0.9711 0.0948; neighbours 1 P at 1.57 Å, 1 Cr at 2.05 Å, 2 Li at 2.06 Å
O ×1 at 0.9700 0.6999 0.6077; neighbours 1 P at 1.57 Å, 2 Li at 1.98–2.32 Å, 1 Cr at 2.02 Å
O ×1 at 0.1599 0.5672 0.3933; neighbours 1 P at 1.55 Å, 1 Li at 1.97 Å, 1 Cr at 1.98 Å
O ×1 at 0.5666 0.1623 0.8857; neighbours 1 P at 1.57 Å, 1 Cr at 2.00 Å, 2 Li at 2.03 Å
O ×1 at 0.3715 0.4691 0.0924; neighbours 1 P at 1.56 Å, 1 Cr at 1.97 Å, 2 Li at 2.17–2.39 Å
O ×1 at 0.4678 0.3699 0.5821; neighbours 1 P at 1.54 Å, 1 Cr at 1.95 Å, 1 Li at 1.97 Å
O ×1 at 0.4823 0.2349 0.3300; neighbours 1 P at 1.55 Å, 1 Cr at 1.98 Å, 2 Li at 2.11 Å
O ×1 at 0.2737 0.4673 0.8321; neighbours 1 P at 1.56 Å, 2 Li at 2.00–2.15 Å, 1 Cr at 2.01 Å
O ×1 at 0.7392 0.2711 0.4080; neighbours 1 P at 1.53 Å, 1 Cr at 1.94 Å
O ×1 at 0.2662 0.7367 0.9143; neighbours 1 P at 1.55 Å, 1 Li at 1.91 Å, 1 Cr at 1.96 Å
O ×1 at 0.7349 0.2613 0.0821; neighbours 1 P at 1.54 Å, 1 Cr at 1.93 Å, 1 Li at 2.02 Å
O ×1 at 0.2659 0.7263 0.5924; neighbours 1 P at 1.54 Å, 1 Li at 1.90 Å, 1 Cr at 1.94 Å
O ×1 at 0.7484 0.5256 0.1616; neighbours 1 P at 1.55 Å, 2 Li at 1.96–2.24 Å, 1 Cr at 2.01 Å
O ×1 at 0.5280 0.7498 0.6650; neighbours 1 P at 1.54 Å, 1 Cr at 1.98 Å, 1 Li at 2.08 Å
O ×1 at 0.5368 0.6215 0.4154; neighbours 1 P at 1.54 Å, 1 Li at 1.95 Å, 1 Cr at 1.95 Å
O ×1 at 0.6249 0.5325 0.9114; neighbours 1 P at 1.56 Å, 1 Cr at 1.96 Å, 2 Li at 2.07–2.48 Å
O ×1 at 0.4333 0.8389 0.1048; neighbours 1 P at 1.56 Å, 1 Li at 1.92 Å, 1 Cr at 1.97 Å
O ×1 at 0.8456 0.4332 0.6034; neighbours 1 P at 1.56 Å, 1 Li at 1.96 Å, 1 Cr at 1.97 Å
O ×1 at 0.0391 0.2954 0.3939; neighbours 1 P at 1.56 Å, 2 Li at 2.01–2.12 Å, 1 Cr at 2.05 Å
O ×1 at 0.2894 0.0314 0.8961; neighbours 1 P at 1.57 Å, 2 Li at 1.92–2.14 Å, 1 Cr at 2.04 Å
O ×1 at 0.9432 0.3579 0.9357; neighbours 1 P at 1.49 Å, 1 Li at 1.86 Å
O ×1 at 0.3577 0.9348 0.4417; neighbours 1 P at 1.51 Å, 2 Li at 1.87–1.95 Å
O ×1 at 0.8334 0.6887 0.3631; neighbours 1 P at 1.54 Å, 1 Li at 2.00 Å, 1 Cr at 2.04 Å
O ×1 at 0.6823 0.8320 0.8681; neighbours 1 P at 1.53 Å, 1 Cr at 2.00 Å, 1 Li at 2.04 Å
O ×1 at 0.9688 0.8952 0.3768; neighbours 1 P at 1.51 Å, 3 Li at 1.95–2.15 Å
O ×1 at 0.8869 0.9747 0.8389; neighbours 1 P at 1.50 Å, 3 Li at 1.93–2.14 Å
Volume 144.1 Å³ per formula unit, formation energy -829 kcal/mol